Crystal structures (calculated, ±0.04 eV per atom)

### NpFeO3F6
Space group P-1 (No. 2), 22 atoms in the conventional cell
Cell: a = 6.451 Å, b = 6.487 Å, c = 8.328 Å, α = 77.66 °, β = 78.77 °, γ = 66.65 °
Np ×2 at 0.8849 0.1185 0.2529; neighbours 1 O at 1.78 Å, 7 F at 2.00–3.01 Å
Fe ×1 at 0.5000 0.0000 0.0000; neighbours 2 O at 1.65 Å, 4 F at 1.96–1.98 Å
Fe ×1 at 0.0000 0.5000 0.5000; neighbours 2 O at 1.62 Å, 4 F at 1.87 Å
O ×2 at 0.3734 0.6396 0.7444; neighbours 1 Np at 1.78 Å
O ×2 at 0.6058 0.7230 0.0042; neighbours 1 Fe at 1.65 Å
O ×2 at 0.2733 0.3778 0.5034; neighbours 1 Fe at 1.62 Å
F ×2 at 0.3237 0.0355 0.8229; neighbours 1 Fe at 1.96 Å, 1 Np at 2.21 Å
F ×2 at 0.9786 0.6527 0.6745; neighbours 1 Fe at 1.88 Å, 1 Np at 2.23 Å
F ×2 at 0.2519 0.9707 0.1739; neighbours 1 Fe at 1.98 Å, 1 Np at 2.20 Å
F ×2 at 0.0439 0.7316 0.3370; neighbours 1 Fe at 1.87 Å, 1 Np at 2.31 Å
F ×2 at 0.0726 0.7718 0.9906; neighbours 1 Np at 2.00 Å
F ×2 at 0.2205 0.9440 0.5020; neighbours 2 Np at 2.03–3.01 Å
Volume 155.1 Å³ per formula unit, formation energy -22.06 eV per formula unit

### Fe4O7F
Space group Cm (No. 8), 48 atoms in the conventional cell
Cell: a = 17.996 Å, b = 5.831 Å, c = 4.510 Å, β = 92.44 °
Fe ×2 at 0.1267 0.0000 0.4937; neighbours 6 O at 1.86–1.97 Å
Fe ×2 at 0.3713 0.0000 0.5169; neighbours 5 O at 1.87–1.96 Å, 1 F at 2.03 Å
Fe ×2 at 0.3743 0.5000 0.5024; neighbours 6 O at 1.84–2.11 Å
Fe ×2 at 0.1188 0.5000 0.5213; neighbours 5 O at 1.94 Å, 1 F at 2.05 Å
Fe ×4 at 0.2517 0.7562 0.9940; neighbours 5 O at 1.87–1.91 Å, 1 F at 2.04 Å
Fe ×4 at 0.0029 0.2364 0.9875; neighbours 5 O at 1.85–1.90 Å, 1 F at 2.08 Å
O ×2 at 0.0535 0.0000 0.7855; neighbours 3 Fe at 1.90 Å
O ×2 at 0.0442 0.5000 0.8199; neighbours 3 Fe at 1.88–1.94 Å
O ×2 at 0.3015 0.0000 0.8135; neighbours 3 Fe at 1.87 Å
O ×2 at 0.2934 0.5000 0.8158; neighbours 3 Fe at 1.87–2.07 Å
O ×4 at 0.1738 0.7584 0.6935; neighbours 3 Fe at 1.86–1.95 Å
O ×4 at 0.4248 0.2605 0.6946; neighbours 3 Fe at 1.86–1.95 Å
O ×4 at 0.3253 0.2625 0.3091; neighbours 3 Fe at 1.84–1.96 Å
O ×4 at 0.0764 0.2416 0.2994; neighbours 3 Fe at 1.87–1.95 Å
O ×2 at 0.4554 0.5000 0.1777; neighbours 3 Fe at 1.85–2.11 Å
O ×2 at 0.2040 0.0000 0.1965; neighbours 3 Fe at 1.91–1.97 Å
F ×2 at 0.4489 0.0000 0.2021; neighbours 3 Fe at 2.03–2.08 Å
F ×2 at 0.1958 0.5000 0.1981; neighbours 3 Fe at 2.04 Å
Volume 118.2 Å³ per formula unit, formation energy -17.33 eV per formula unit

Crystal structures (±0.03 eV/atom)

### Fe3O5F
Space group Cm (No. 8), 36 atoms in the conventional cell
Cell: a = 8.839 Å, b = 6.290 Å, c = 7.218 Å, β = 115.27 °
Fe ×2 at 0.3319 0.0000 0.8359
Fe ×2 at 0.6477 0.0000 0.6784
Fe ×2 at 0.3482 0.0000 0.3314
Fe ×2 at 0.6738 0.0000 0.1500
Fe ×2 at 0.9993 0.0000 0.5035
Fe ×2 at 0.0052 0.0000 0.0012
O ×4 at 0.6530 0.3056 0.6653
O ×4 at 0.3347 0.3098 0.3339
O ×2 at 0.7782 0.0000 0.9646
O ×2 at 0.4163 0.0000 0.6111
O ×2 at 0.2453 0.0000 0.0565
O ×2 at 0.5533 0.0000 0.3661
O ×4 at 0.5120 0.1953 0.0004
F ×2 at 0.1133 0.0000 0.3060
F ×2 at 0.8882 0.0000 0.6961
Volume 90.7 Å³ per formula unit, formation energy -1.504 eV/atom

---

### Fe4OF7
Space group Cc (No. 9), 48 atoms in the conventional cell
Cell: a = 6.406 Å, b = 18.754 Å, c = 5.662 Å, β = 124.39 °
Fe ×4 at 0.0569 0.5656 0.5264
Fe ×4 at 0.0709 0.8126 0.5072
Fe ×4 at 0.0510 0.6850 0.9765
Fe ×4 at 0.5760 0.5669 0.5098
O ×4 at 0.9233 0.6113 0.6910
F ×4 at 0.9170 0.6336 0.1996
F ×4 at 0.7242 0.5132 0.2918
F ×4 at 0.4018 0.6089 0.7084
F ×4 at 0.2277 0.7394 0.8090
F ×4 at 0.2064 0.4856 0.8160
F ×4 at 0.4141 0.6387 0.2045
F ×4 at 0.1994 0.7619 0.2860
Volume 140.3 Å³ per formula unit, formation energy -2.335 eV/atom

---

### Fe5O8F2
Space group P2_1/c (No. 14), 30 atoms in the conventional cell
Cell: a = 7.357 Å, b = 4.581 Å, c = 9.829 Å, β = 113.51 °
Fe ×4 at 0.6862 0.4875 0.2822
Fe ×4 at 0.0852 0.5314 0.8947
Fe ×2 at 0.5000 0.5000 0.5000
O ×4 at 0.0872 0.1735 0.2326
O ×4 at 0.6910 0.2068 0.6127
O ×4 at 0.4833 0.1937 0.8212
O ×4 at 0.8894 0.1863 0.4236
F ×4 at 0.2796 0.2042 0.0271
Volume 151.9 Å³ per formula unit, formation energy -1.566 eV/atom

---

### Fe4O7F
Space group P-1 (No. 2), 24 atoms in the conventional cell
Cell: a = 4.546 Å, b = 7.279 Å, c = 7.376 Å, α = 103.28 °, β = 92.18 °, γ = 90.83 °
Fe ×2 at 0.5073 0.1226 0.3714
Fe ×2 at 0.4770 0.3876 0.1361
Fe ×2 at 0.9790 0.7540 0.2663
Fe ×1 at 0.0000 0.5000 0.5000
Fe ×1 at 0.0000 0.0000 0.0000
O ×2 at 0.1984 0.2851 0.5188
O ×2 at 0.1786 0.5350 0.2893
O ×2 at 0.1881 0.0346 0.7751
O ×2 at 0.3067 0.9035 0.4040
O ×2 at 0.3125 0.1536 0.1530
O ×2 at 0.3060 0.4028 0.9027
O ×2 at 0.3018 0.6531 0.6543
F ×2 at 0.1990 0.7701 0.0288
Volume 118.7 Å³ per formula unit, formation energy -1.453 eV/atom

---

### FeOF
Space group Pm (No. 6), 36 atoms in the conventional cell
Cell: a = 9.233 Å, b = 3.024 Å, c = 13.843 Å, β = 90.14 °
Fe ×1 at 0.0111 0.5000 0.9918
Fe ×1 at 0.4990 0.5000 0.9942
Fe ×1 at 0.7212 0.0000 0.8310
Fe ×1 at 0.2559 0.0000 0.8459
Fe ×1 at 0.0033 0.5000 0.6561
Fe ×1 at 0.5106 0.5000 0.6623
Fe ×1 at 0.2251 0.0000 0.4952
Fe ×1 at 0.7481 0.0000 0.5171
Fe ×1 at 0.0018 0.5000 0.3315
Fe ×1 at 0.5045 0.5000 0.3226
Fe ×1 at 0.7574 0.0000 0.1828
Fe ×1 at 0.2832 0.0000 0.1658
O ×1 at 0.6054 0.0000 0.9384
O ×1 at 0.0972 0.0000 0.9361
O ×1 at 0.3514 0.5000 0.8935
O ×1 at 0.6445 0.5000 0.7650
O ×1 at 0.5854 0.0000 0.5967
O ×1 at 0.0984 0.0000 0.6024
O ×1 at 0.8451 0.5000 0.5678
O ×1 at 0.1461 0.5000 0.4285
O ×1 at 0.6009 0.0000 0.2703
O ×1 at 0.8585 0.5000 0.2351
O ×1 at 0.3451 0.5000 0.2377
O ×1 at 0.4075 0.0000 0.0643
F ×1 at 0.8500 0.5000 0.8971
F ×1 at 0.1452 0.5000 0.7691
F ×1 at 0.9019 0.0000 0.7366
F ×1 at 0.3860 0.0000 0.7251
F ×1 at 0.3415 0.5000 0.5629
F ×1 at 0.6541 0.5000 0.4337
F ×1 at 0.8981 0.0000 0.3993
F ×1 at 0.4057 0.0000 0.4053
F ×1 at 0.0990 0.0000 0.2645
F ×1 at 0.6632 0.5000 0.1047
F ×1 at 0.1470 0.5000 0.1048
F ×1 at 0.9016 0.0000 0.0647
Volume 32.2 Å³ per formula unit, formation energy -2.088 eV/atom

---

### FeOF
Space group Pm (No. 6), 36 atoms in the conventional cell
Cell: a = 9.217 Å, b = 3.032 Å, c = 13.854 Å, β = 90.01 °
Fe ×1 at 0.0140 0.5000 0.9986
Fe ×1 at 0.0272 0.5000 0.3250
Fe ×1 at 0.0002 0.5000 0.6742
Fe ×1 at 0.2361 0.0000 0.1582
Fe ×1 at 0.2188 0.0000 0.5023
Fe ×1 at 0.2563 0.0000 0.8574
Fe ×1 at 0.5124 0.5000 0.3307
Fe ×1 at 0.5247 0.5000 0.9888
Fe ×1 at 0.5033 0.5000 0.6741
Fe ×1 at 0.7255 0.0000 0.1637
Fe ×1 at 0.7398 0.0000 0.4869
Fe ×1 at 0.7451 0.0000 0.8238
O ×1 at 0.1043 0.0000 0.2646
O ×1 at 0.0960 0.0000 0.6073
O ×1 at 0.0904 0.0000 0.9344
O ×1 at 0.1539 0.5000 0.0984
O ×1 at 0.1467 0.5000 0.4359
O ×1 at 0.3556 0.5000 0.9029
O ×1 at 0.5968 0.0000 0.2713
O ×1 at 0.6095 0.0000 0.9300
O ×1 at 0.6515 0.5000 0.1011
O ×1 at 0.6466 0.5000 0.4376
O ×1 at 0.6461 0.5000 0.7620
O ×1 at 0.9017 0.0000 0.7353
F ×1 at 0.1632 0.5000 0.7725
F ×1 at 0.3501 0.5000 0.2323
F ×1 at 0.3548 0.5000 0.5681
F ×1 at 0.4071 0.0000 0.0684
F ×1 at 0.3960 0.0000 0.4016
F ×1 at 0.3932 0.0000 0.7289
F ×1 at 0.5934 0.0000 0.5996
F ×1 at 0.8501 0.5000 0.2346
F ×1 at 0.8479 0.5000 0.9017
F ×1 at 0.8410 0.5000 0.5628
F ×1 at 0.9000 0.0000 0.0694
F ×1 at 0.9009 0.0000 0.3957
Volume 32.3 Å³ per formula unit, formation energy -2.077 eV/atom

---

### Fe4O3F5
Space group Pc (No. 7), 24 atoms in the conventional cell
Cell: a = 5.560 Å, b = 4.601 Å, c = 10.376 Å, β = 96.98 °
Fe ×2 at 0.2437 0.7363 0.2697
Fe ×2 at 0.7591 0.7889 0.7366
Fe ×2 at 0.5000 0.7434 0.0027
Fe ×2 at 0.9927 0.7719 0.4887
O ×2 at 0.7299 0.0589 0.0698
O ×2 at 0.9849 0.0400 0.8253
O ×2 at 0.2683 0.5573 0.4307
F ×2 at 0.2232 0.0514 0.5917
F ×2 at 0.4842 0.0482 0.3176
F ×2 at 0.7777 0.5513 0.9109
F ×2 at 0.0181 0.5398 0.6683
F ×2 at 0.5184 0.5442 0.1881
Volume 131.7 Å³ per formula unit, formation energy -2.157 eV/atom

---

### Fe4O7F
Space group P1 (No. 1), 24 atoms in the conventional cell
Cell: a = 5.355 Å, b = 7.032 Å, c = 7.096 Å, α = 80.62 °, β = 71.07 °, γ = 71.13 °
Fe ×1 at 0.5018 0.0018 0.2356
Fe ×1 at 0.0201 0.7555 0.9916
Fe ×1 at 0.4795 0.4950 0.2632
Fe ×1 at 0.5197 0.9945 0.7559
Fe ×1 at 0.9959 0.7576 0.4938
Fe ×1 at 0.0010 0.2347 0.0010
Fe ×1 at 0.4984 0.4920 0.7554
Fe ×1 at 0.9813 0.2633 0.4960
O ×1 at 0.6501 0.2234 0.1802
O ×1 at 0.1635 0.1708 0.2275
O ×1 at 0.8465 0.8306 0.2560
O ×1 at 0.3508 0.5743 0.0159
O ×1 at 0.3337 0.7814 0.3313
O ×1 at 0.8504 0.0175 0.5759
O ×1 at 0.1794 0.9714 0.9101
O ×1 at 0.1230 0.4948 0.4294
O ×1 at 0.6565 0.7370 0.6661
O ×1 at 0.6758 0.9122 0.9716
O ×1 at 0.6245 0.4322 0.4924
O ×1 at 0.1570 0.6640 0.7385
O ×1 at 0.8324 0.3350 0.7779
O ×1 at 0.3584 0.2597 0.8253
F ×1 at 0.3500 0.0824 0.5235
F ×1 at 0.8501 0.5188 0.0859
Volume 119.3 Å³ per formula unit, formation energy -1.451 eV/atom